Crystal structures (calculated, ±3 kJ/mol per atom)

CdRe2C4N8S4O8
Space group P2_1/c (No. 14), 54 atoms in the conventional cell
Cell: a = 5.859 Å, b = 12.156 Å, c = 12.385 Å, β = 104.14 °
Cd ×2; neighbours 2 N at 2.33 Å, 2 O at 2.37 Å, 2 S at 2.63 Å
Re ×4; neighbours 4 O at 1.69–1.87 Å
C ×4; neighbours 2 N at 1.17–1.32 Å
C ×4; neighbours 2 N at 1.20–1.26 Å
S ×4; neighbours 1 O at 1.69 Å, 1 N at 1.75 Å
S ×4; neighbours 2 N at 1.61–1.76 Å, 1 Cd at 2.63 Å
N ×4; neighbours 1 C at 1.17 Å
N ×4; neighbours 1 C at 1.32 Å, 1 S at 1.61 Å
N ×4; neighbours 1 C at 1.20 Å, 1 S at 1.76 Å
N ×4; neighbours 1 C at 1.26 Å, 1 S at 1.75 Å, 1 Cd at 2.33 Å
O ×4; neighbours 1 Re at 1.69 Å
O ×4; neighbours 1 Re at 1.74 Å, 1 Cd at 2.37 Å
O ×4; neighbours 1 S at 1.69 Å, 1 Re at 1.87 Å
O ×4; neighbours 1 Re at 1.69 Å
Volume 427.7 Å³ per formula unit, formation energy -235 kJ/mol

---

CdC4N4S2O4
Space group P2_12_12 (No. 18), 30 atoms in the conventional cell
Cell: a = 7.586 Å, b = 17.588 Å, c = 3.767 Å
Cd ×2; neighbours 2 O at 2.54 Å, 4 S at 2.63–2.66 Å
C ×4; neighbours 2 N at 1.31 Å, 1 S at 1.72 Å
C ×4; neighbours 2 O at 1.15–1.17 Å
S ×4; neighbours 1 C at 1.72 Å, 2 Cd at 2.63–2.66 Å
N ×4; neighbours 1 C at 1.31 Å, 1 N at 1.57 Å
N ×4; neighbours 1 C at 1.31 Å, 1 N at 1.57 Å
O ×4; neighbours 1 C at 1.17 Å, 1 Cd at 2.54 Å
O ×4; neighbours 1 C at 1.15 Å
Volume 251.3 Å³ per formula unit, formation energy 37 kJ/mol